Bond lengths by coordination number (calculated, machine-learned potential)

| bond | neighbours | average length, median (Å) | average length, middle 80% (Å) | crystals | example |
| --- | --- | --- | --- | --- | --- |
| Al(III)–Se | 4 | 2.38 | 2.36–2.39 | 21 | CdAl2Se4 |
| Ga(III)–Se | 4 | 2.41 | 2.39–2.43 | 33 | AgCd2GaSe4 |
| In(III)–Se | 4 | 2.58 | 2.57–2.60 | 35 | CdIn2Se4 |

| bond | neighbours | average length, median (Å) | average length, middle 80% (Å) | crystals | example |
| --- | --- | --- | --- | --- | --- |
| B–N | 3 | 1.45 | 1.43–1.47 | 36 | Ca3B3N5 |
| Al–N | 3 | 1.85 | 1.80–1.96 | 9 | Ba3AlN3 |
| Ga–N | 3 | 1.91 | 1.87–2.14 | 17 | Sr4GaCN5 |
| In–N | 3 | 2.23 | 2.10–2.35 | 15 | Ca3InN3 |
| Tl–N | 3 | 2.83 | 2.62–2.91 | 4 | Tl2FeC5N6O |

| bond | neighbours | average length, median (Å) | average length, middle 80% (Å) | crystals | example |
| --- | --- | --- | --- | --- | --- |
| B–N | 4 | 1.62 | 1.53–1.64 | 13 | AlBN2 |
| Al–N | 4 | 1.89 | 1.85–1.91 | 97 | Al3GaN4 |
| Ga–N | 4 | 1.95 | 1.93–2.00 | 83 | GaVN2 |
| In–N | 4 | 2.16 | 2.13–2.24 | 34 | In2GaN3 |
| Tl–N | 4 | 2.86 | 2.23–2.98 | 5 | TlAgC2N2 |

Si(IV)–F: neighbours 6; average length, median 1.69 Å; average length, middle 80% 1.68–1.69 Å; crystals 15; example Cs2KSiF7. Ge(IV)–F: neighbours 6; average length, median 1.79 Å; average length, middle 80% 1.79–1.79 Å; crystals 13; example K2GeF6. Sn(IV)–F: neighbours 6; average length, median 1.95 Å; average length, middle 80% 1.95–1.96 Å; crystals 23; example LaSnF7. Pb(IV)–F: neighbours 6; average length, median 2.04 Å; average length, middle 80% 2.03–2.05 Å; crystals 7; example MgPbF6.

| bond | neighbours | average length, median (Å) | average length, middle 80% (Å) | crystals | example |
| --- | --- | --- | --- | --- | --- |
| C–O | 3 | 1.28 | 1.27–1.29 | 1548 | Na2ScCPO7 |
| Si–O | 3 | 1.69 | 1.59–1.77 | 58 | Mg14BiSiO16 |
| Ge–O | 3 | 1.92 | 1.81–1.98 | 30 | K2Ge2O3 |
| Sn–O | 3 | 2.14 | 2.05–2.21 | 172 | ZnSn2O4 |
| Pb–O | 3 | 2.23 | 2.17–2.32 | 62 | Rb2Pb4O7 |

Si–O: neighbours 6; average length, median 1.79 Å; average length, middle 80% 1.76–1.82 Å; crystals 120; example Li5Cr17Si2O32. Ge–O: neighbours 6; average length, median 1.88 Å; average length, middle 80% 1.85–1.92 Å; crystals 551; example Mn2GeO4. Sn–O: neighbours 6; average length, median 2.05 Å; average length, middle 80% 2.01–2.09 Å; crystals 1436; example Ca5TiSn4B10O30. Pb–O: neighbours 6; average length, median 2.20 Å; average length, middle 80% 2.14–2.59 Å; crystals 183; example Pb3O4.